Relaxed crystal structures (computed, ±0.03 eV/atom)

Sr2B2O5
Space group P2_1/c (No. 14), 36 atoms in the conventional cell
Cell: a = 7.726 Å, b = 5.317 Å, c = 11.829 Å, β = 92.86 °
Sr ×4 at 0.8813 0.4539 0.6319; neighbours 7 O at 2.45–3.01 Å
Sr ×4 at 0.3755 0.4115 0.6604; neighbours 7 O at 2.42–2.72 Å
B ×4 at 0.1602 0.9549 0.5839; neighbours 3 O at 1.36–1.44 Å
B ×4 at 0.3405 0.0696 0.4047; neighbours 3 O at 1.35–1.42 Å
O ×4 at 0.6431 0.3456 0.1470; neighbours 1 B at 1.35 Å, 3 Sr at 2.45–2.63 Å
O ×4 at 0.3932 0.2875 0.3574; neighbours 1 B at 1.36 Å, 3 Sr at 2.42–2.56 Å
O ×4 at 0.0986 0.4034 0.1687; neighbours 1 B at 1.36 Å, 3 Sr at 2.48–2.72 Å
O ×4 at 0.1457 0.7978 0.0718; neighbours 1 B at 1.36 Å, 3 Sr at 2.54–2.56 Å
O ×4 at 0.2530 0.3948 0.0061; neighbours 2 B at 1.42–1.44 Å, 2 Sr at 2.59–3.01 Å
Volume 121.3 Å³ per formula unit, formation energy −3.144 eV/atom

---

TaBO4
Space group I4_1/amd (No. 141), 24 atoms in the conventional cell, origin choice 2
Cell: a = 6.202 Å, c = 5.463 Å
Ta ×4 at 0.5000 0.7500 0.3750; neighbours 8 O at 2.03–2.09 Å
B ×4 at 0.5000 0.7500 0.8750; neighbours 4 O at 1.47 Å
O ×16 at 0.5000 0.5715 0.6992; neighbours 1 B at 1.47 Å, 2 Ta at 2.03–2.09 Å
Volume 52.5 Å³ per formula unit, formation energy −2.984 eV/atom
Same arrangement of atoms: HoPO4, LaVO4, DyAsO4, USiO4

---

TaB2O2
Space group P1 (No. 1), 20 atoms in the conventional cell
Cell: a = 4.594 Å, b = 5.776 Å, c = 7.781 Å, α = 73.18 °, β = 76.11 °, γ = 88.49 °
Ta ×1 at 0.8244 0.9410 0.7182; neighbours 3 O at 1.85–2.21 Å, 1 B at 2.24 Å
Ta ×1 at 0.3433 0.2796 0.6807; neighbours 4 O at 2.10–2.18 Å, 2 B at 2.37 Å
Ta ×1 at 0.9761 0.6744 0.2726; neighbours 4 O at 1.94–2.31 Å, 2 B at 2.24–2.41 Å
Ta ×1 at 0.6468 0.1194 0.3161; neighbours 4 O at 1.99–2.19 Å, 1 B at 2.31 Å
B ×1 at 0.4343 0.5279 0.2668; neighbours 1 O at 1.40 Å, 2 B at 1.81–1.87 Å, 1 Ta at 2.24 Å
B ×1 at 0.1740 0.2631 0.3078; neighbours 1 O at 1.50 Å, 2 B at 1.73–1.87 Å, 1 Ta at 2.31 Å
B ×1 at 0.9526 0.3346 0.9259; neighbours 2 O at 1.32–1.42 Å, 1 B at 1.82 Å, 1 Ta at 2.37 Å
B ×1 at 0.5147 0.8486 0.1556; neighbours 1 O at 1.41 Å, 2 B at 1.81–1.91 Å
B ×1 at 0.2069 0.0759 0.1674; neighbours 1 O at 1.51 Å, 2 B at 1.73–1.91 Å, 1 Ta at 2.41 Å
B ×1 at 0.2776 0.7873 0.8301; neighbours 1 O at 1.36 Å, 1 B at 1.76 Å
B ×1 at 0.5445 0.6441 0.6963; neighbours 1 O at 1.52 Å, 2 B at 1.76–1.79 Å, 2 Ta at 2.24–2.37 Å
B ×1 at 0.8364 0.4319 0.7086; neighbours 1 O at 1.45 Å, 2 B at 1.79–1.82 Å
O ×1 at 0.5923 0.4439 0.4040; neighbours 1 B at 1.40 Å, 3 Ta at 2.10–2.16 Å
O ×1 at 0.1981 0.1107 0.4962; neighbours 1 B at 1.50 Å, 3 Ta at 2.14–2.19 Å
O ×1 at 0.7283 0.3564 0.0623; neighbours 1 B at 1.32 Å, 1 Ta at 2.00 Å
O ×1 at 0.6495 0.9133 0.9639; neighbours 1 B at 1.41 Å, 1 Ta at 1.85 Å
O ×1 at 0.2100 0.2136 0.9694; neighbours 2 B at 1.42–1.51 Å, 1 Ta at 2.10 Å
O ×1 at 0.1364 0.6978 0.0128; neighbours 1 B at 1.36 Å, 1 Ta at 1.94 Å
O ×1 at 0.6876 0.8141 0.5066; neighbours 1 B at 1.52 Å, 3 Ta at 1.99–2.31 Å
O ×1 at 0.0660 0.5222 0.5387; neighbours 1 B at 1.45 Å, 2 Ta at 2.12–2.14 Å
Volume 47.9 Å³ per formula unit, formation energy −1.258 eV/atom

---

TbB3O6
Space group Pnma (No. 62), 160 atoms in the conventional cell
Cell: a = 15.910 Å, b = 7.385 Å, c = 12.230 Å
Tb ×4 at 0.0478 0.7500 0.9111; neighbours 10 O at 2.33–2.99 Å
Tb ×4 at 0.6272 0.2500 0.7299; neighbours 11 O at 2.29–3.20 Å
Tb ×4 at 0.3789 0.7500 0.9928; neighbours 8 O at 2.27–2.82 Å
Tb ×4 at 0.3290 0.2500 0.0669; neighbours 9 O at 2.27–2.99 Å
B ×8 at 0.9420 0.0736 0.8458; neighbours 4 O at 1.45–1.50 Å
B ×8 at 0.7424 0.5688 0.6289; neighbours 4 O at 1.44–1.51 Å
B ×8 at 0.0305 0.9391 0.6789; neighbours 4 O at 1.44–1.51 Å
B ×8 at 0.8465 0.9230 0.9825; neighbours 4 O at 1.45 Å
B ×8 at 0.8897 0.4231 0.6443; neighbours 4 O at 1.45–1.52 Å
B ×8 at 0.2177 0.9294 0.1858; neighbours 4 O at 1.43–1.52 Å
O ×4 at 0.9366 0.2500 0.3011; neighbours 2 B at 1.51 Å, 2 Tb at 2.35–2.61 Å
O ×4 at 0.7544 0.2500 0.8552; neighbours 2 B at 1.49 Å, 2 Tb at 2.54–2.82 Å
O ×8 at 0.6297 0.5742 0.2657; neighbours 3 B at 1.50–1.52 Å
O ×8 at 0.3352 0.0643 0.4349; neighbours 2 B at 1.46 Å, 2 Tb at 2.33–3.13 Å
O ×8 at 0.4795 0.9777 0.2909; neighbours 2 B at 1.47–1.51 Å, 2 Tb at 2.40–2.53 Å
O ×8 at 0.4295 0.5576 0.5679; neighbours 2 B at 1.45–1.46 Å, 2 Tb at 2.37–2.99 Å
O ×8 at 0.4508 0.9354 0.8763; neighbours 2 B at 1.44 Å, 1 Tb at 2.28 Å
O ×4 at 0.0782 0.7500 0.3928; neighbours 2 B at 1.45 Å, 1 Tb at 2.59 Å
O ×8 at 0.5954 0.0387 0.8769; neighbours 1 B at 1.44 Å, 3 Tb at 2.27–2.54 Å
O ×8 at 0.7816 0.9369 0.8992; neighbours 2 B at 1.43–1.45 Å, 1 Tb at 2.27 Å
O ×4 at 0.6601 0.2500 0.5396; neighbours 2 B at 1.46 Å, 2 Tb at 2.38–2.99 Å
O ×8 at 0.7767 0.9811 0.2308; neighbours 2 B at 1.44 Å, 1 Tb at 2.29 Å
O ×4 at 0.2755 0.7500 0.8609; neighbours 2 B at 1.44 Å, 1 Tb at 2.30 Å
O ×8 at 0.6854 0.5343 0.0783; neighbours 2 B at 1.48–1.51 Å, 2 Tb at 2.40–2.49 Å
O ×4 at 0.0489 0.7500 0.1027; neighbours 2 B at 1.45 Å, 2 Tb at 2.34–3.20 Å
Volume 89.8 Å³ per formula unit, formation energy −3.113 eV/atom

---

TbBO3
Space group Ama2 (No. 40), 20 atoms in the conventional cell
Cell: a = 8.571 Å, b = 6.509 Å, c = 4.272 Å
Tb ×4 at 0.5000 0.0000 0.0589; neighbours 8 O at 2.25–2.78 Å
B ×4 at 0.2500 0.8635 0.6316; neighbours 3 O at 1.37–1.38 Å
O ×8 at 0.3952 0.8306 0.4998; neighbours 1 B at 1.38 Å, 3 Tb at 2.35–2.78 Å
O ×4 at 0.2500 0.4311 0.4342; neighbours 1 B at 1.37 Å, 2 Tb at 2.25 Å
Volume 59.6 Å³ per formula unit, formation energy −3.353 eV/atom

---

TbB3O6
Space group Pbcn (No. 60), 40 atoms in the conventional cell
Cell: a = 8.203 Å, b = 6.109 Å, c = 7.765 Å
Tb ×4 at 0.5000 0.9893 0.2500; neighbours 8 O at 2.34–2.43 Å
B ×8 at 0.6833 0.3850 0.4930; neighbours 3 O at 1.33–1.40 Å
B ×4 at 0.5000 0.5128 0.7500; neighbours 4 O at 1.46 Å
O ×8 at 0.1610 0.4437 0.9924; neighbours 1 B at 1.33 Å, 2 Tb at 2.34–2.41 Å
O ×8 at 0.4221 0.3600 0.8688; neighbours 2 B at 1.39–1.46 Å, 1 Tb at 2.41 Å
O ×8 at 0.6183 0.6599 0.8302; neighbours 2 B at 1.40–1.46 Å, 1 Tb at 2.43 Å
Volume 97.3 Å³ per formula unit, formation energy −3.077 eV/atom

---

Tb3WBO9
Space group P6_3 (No. 173), 28 atoms in the conventional cell
Cell: a = 8.471 Å, c = 5.348 Å
Tb ×6 at 0.7249 0.6415 0.2043; neighbours 8 O at 2.25–2.58 Å
B ×2 at 0.0000 0.0000 0.3646; neighbours 3 O at 1.37 Å
W ×2 at 0.3333 0.6667 0.2453; neighbours 6 O at 1.87–1.97 Å
O ×6 at 0.8036 0.5331 0.5367; neighbours 1 W at 1.87 Å, 2 Tb at 2.25–2.28 Å
O ×6 at 0.1807 0.0505 0.8545; neighbours 1 B at 1.37 Å, 3 Tb at 2.33–2.58 Å
O ×6 at 0.3803 0.8659 0.4789; neighbours 1 W at 1.97 Å, 3 Tb at 2.36–2.49 Å
Volume 166.2 Å³ per formula unit, formation energy −3.337 eV/atom
Same arrangement of atoms: Eu3WBO9, Gd3WBO9, Dy3WBO9, Sm3WBO9

---

B2TeO5
Space group C2/c (No. 15), 64 atoms in the conventional cell
Cell: a = 10.098 Å, b = 9.825 Å, c = 8.931 Å, β = 104.45 °
B ×8 at 0.1198 0.2835 0.6558; neighbours 3 O at 1.35–1.41 Å
B ×8 at 0.6799 0.5853 0.5288; neighbours 3 O at 1.35–1.38 Å
Te ×8 at 0.8197 0.5879 0.8651; neighbours 4 O at 1.91–2.04 Å
O ×8 at 0.0777 0.4126 0.6145; neighbours 1 B at 1.36 Å, 1 Te at 1.99 Å
O ×8 at 0.1845 0.2441 0.8008; neighbours 1 B at 1.35 Å, 1 Te at 2.04 Å
O ×8 at 0.7869 0.5471 0.6496; neighbours 1 B at 1.37 Å, 1 Te at 1.91 Å
O ×8 at 0.3338 0.4853 0.6074; neighbours 1 B at 1.38 Å, 1 Te at 1.91 Å
O ×8 at 0.0953 0.8090 0.0318; neighbours 2 B at 1.35–1.41 Å
Volume 107.3 Å³ per formula unit, formation energy −2.005 eV/atom